# Relaxed crystal structures (calculated, ±1.2 kcal/mol per atom)

Nd3SbO7
Space group Cmcm (No. 63), 44 atoms in the conventional cell
Cell: a = 7.560 Å, b = 10.785 Å, c = 7.650 Å
Nd ×4 at 0.0000 0.0000 0.5000; neighbours 8 O at 2.36–2.69 Å
Nd ×8 at 0.2648 0.2345 0.7500; neighbours 7 O at 2.27–2.59 Å
Sb ×4 at 0.5000 0.0000 0.5000; neighbours 6 O at 1.97–2.02 Å
O ×16 at 0.3083 0.1224 0.4725; neighbours 1 Sb at 1.97 Å, 3 Nd at 2.36–2.69 Å
O ×4 at 0.0000 0.5598 0.7500; neighbours 2 Sb at 2.02 Å, 2 Nd at 2.59 Å
O ×4 at 0.0000 0.1288 0.7500; neighbours 4 Nd at 2.30–2.36 Å
O ×4 at 0.0000 0.8655 0.7500; neighbours 4 Nd at 2.27–2.40 Å
Volume 155.9 Å³ per formula unit, formation energy −820 kcal/mol

---

AlO3
Space group C2 (No. 5), 16 atoms in the conventional cell
Cell: a = 14.401 Å, b = 3.666 Å, c = 2.923 Å, β = 101.36 °
Al ×4 at 0.6915 0.8540 0.1949; neighbours 6 O at 1.86–1.96 Å
O ×4 at 0.6052 0.8681 0.6094; neighbours 1 O at 1.49 Å, 2 Al at 1.90 Å
O ×4 at 0.9607 0.0676 0.5832; neighbours 2 O at 1.32–1.49 Å
O ×4 at 0.7836 0.8546 0.7846; neighbours 4 Al at 1.86–1.96 Å
Volume 37.8 Å³ per formula unit, formation energy −173 kcal/mol

---

LiCdIn2
Space group P4/mmm (No. 123), 4 atoms in the conventional cell
Cell: a = 4.379 Å, c = 4.396 Å
Li ×1 at 0.5000 0.5000 0.0000; neighbours 4 Cd at 3.10 Å, 8 In at 3.10 Å
Cd ×1 at 0.0000 0.0000 0.0000; neighbours 4 Li at 3.10 Å, 8 In at 3.10 Å
In ×2 at 0.0000 0.5000 0.5000; neighbours 4 In at 3.10 Å, 4 Li at 3.10 Å, 4 Cd at 3.10 Å
Volume 84.3 Å³ per formula unit, formation energy −16 kcal/mol

---

Sr2CrCO3F5
Space group P2_1/c (No. 14), 48 atoms in the conventional cell
Cell: a = 5.495 Å, b = 8.734 Å, c = 13.572 Å, β = 105.68 °
Sr ×4 at 0.3079 0.3921 0.5966; neighbours 4 F at 2.43–2.56 Å, 4 O at 2.55–2.67 Å
Sr ×4 at 0.3070 0.8589 0.5879; neighbours 7 F at 2.42–2.69 Å, 2 O at 2.59–2.69 Å
Cr ×4 at 0.8046 0.3714 0.1691; neighbours 5 F at 1.88–1.95 Å, 1 O at 1.93 Å
C ×4 at 0.8189 0.8752 0.1378; neighbours 3 O at 1.28 Å
O ×4 at 0.5863 0.8786 0.0838; neighbours 1 C at 1.29 Å, 3 Sr at 2.55–2.67 Å
O ×4 at 0.8639 0.8704 0.2356; neighbours 1 C at 1.28 Å, 1 Cr at 1.93 Å
O ×4 at 0.0049 0.3767 0.4076; neighbours 1 C at 1.28 Å, 3 Sr at 2.64–2.69 Å
F ×4 at 0.3257 0.4644 0.7711; neighbours 1 Cr at 1.88 Å, 2 Sr at 2.43–2.55 Å
F ×4 at 0.3304 0.7834 0.7642; neighbours 1 Cr at 1.89 Å, 2 Sr at 2.45–2.53 Å
F ×4 at 0.5216 0.6285 0.9328; neighbours 1 Cr at 1.95 Å, 3 Sr at 2.56–2.68 Å
F ×4 at 0.0855 0.0138 0.4154; neighbours 1 Cr at 1.90 Å, 2 Sr at 2.42–2.69 Å
F ×4 at 0.8934 0.2174 0.0850; neighbours 1 Cr at 1.91 Å, 2 Sr at 2.44–2.62 Å
Volume 156.8 Å³ per formula unit, formation energy −876 kcal/mol

---

HoCu4Al8
Space group I4/mmm (No. 139), 26 atoms in the conventional cell
Cell: a = 8.748 Å, c = 5.109 Å
Ho ×2 at 0.0000 0.0000 0.0000; neighbours 12 Al at 3.03–3.19 Å, 8 Cu at 3.35 Å
Al ×8 at 0.3469 0.0000 0.0000; neighbours 4 Cu at 2.67 Å, 5 Al at 2.68–2.80 Å, 1 Ho at 3.03 Å
Al ×8 at 0.7817 0.0000 0.5000; neighbours 4 Cu at 2.55 Å, 6 Al at 2.70–2.80 Å, 2 Ho at 3.19 Å
Cu ×8 at 0.2500 0.2500 0.7500; neighbours 8 Al at 2.55–2.67 Å, 2 Cu at 2.55 Å, 2 Ho at 3.35 Å
Volume 195.5 Å³ per formula unit, formation energy −95 kcal/mol

---

Ag3Cu3P2S8
Space group P1 (No. 1), 16 atoms in the conventional cell
Cell: a = 6.258 Å, b = 6.352 Å, c = 7.682 Å, α = 89.55 °, β = 89.66 °, γ = 89.54 °
Cu ×1 at 0.5101 0.6876 0.7483; neighbours 4 S at 2.31–2.36 Å
Cu ×1 at 0.5025 0.7033 0.2556; neighbours 4 S at 2.29–2.38 Å
Cu ×1 at 0.0195 0.3216 0.7516; neighbours 4 S at 2.27–2.31 Å
Ag ×1 at 0.0225 0.3089 0.2425; neighbours 4 S at 2.48–2.56 Å
Ag ×1 at 0.0083 0.8428 0.5032; neighbours 4 S at 2.52–2.58 Å
Ag ×1 at 0.4941 0.1349 0.9954; neighbours 4 S at 2.54–2.61 Å
P ×1 at 0.5064 0.1896 0.5047; neighbours 4 S at 2.04–2.07 Å
P ×1 at 0.9934 0.8119 0.9960; neighbours 4 S at 2.04–2.07 Å
S ×1 at 0.4088 0.8788 0.5045; neighbours 1 P at 2.07 Å, 2 Cu at 2.29–2.31 Å, 1 Ag at 2.52 Å
S ×1 at 0.8995 0.1199 0.9807; neighbours 1 P at 2.04 Å, 1 Cu at 2.29 Å, 2 Ag at 2.48–2.54 Å
S ×1 at 0.8310 0.2051 0.5163; neighbours 1 P at 2.04 Å, 1 Cu at 2.29 Å, 2 Ag at 2.50–2.55 Å
S ×1 at 0.3219 0.7731 0.9998; neighbours 1 P at 2.07 Å, 2 Cu at 2.31 Å, 1 Ag at 2.55 Å
S ×1 at 0.8755 0.6561 0.7825; neighbours 1 P at 2.07 Å, 2 Cu at 2.31 Å, 1 Ag at 2.58 Å
S ×1 at 0.8689 0.6829 0.2192; neighbours 1 P at 2.05 Å, 1 Cu at 2.31 Å, 2 Ag at 2.56 Å
S ×1 at 0.3803 0.3419 0.7190; neighbours 1 P at 2.07 Å, 2 Cu at 2.27–2.36 Å, 1 Ag at 2.59 Å
S ×1 at 0.4134 0.3415 0.2806; neighbours 1 P at 2.05 Å, 1 Cu at 2.38 Å, 2 Ag at 2.48–2.61 Å
Volume 305.3 Å³ per formula unit, formation energy −126 kcal/mol

---

Na5NiO4
Space group Pbca (No. 61), 80 atoms in the conventional cell
Cell: a = 5.894 Å, b = 17.835 Å, c = 10.195 Å
Na ×8 at 0.6074 0.7489 0.4183; neighbours 4 O at 2.35–2.40 Å
Na ×8 at 0.9286 0.8612 0.2970; neighbours 6 O at 2.34–2.83 Å
Na ×8 at 0.3950 0.3291 0.8292; neighbours 4 O at 2.26–2.43 Å
Na ×8 at 0.4143 0.4985 0.1597; neighbours 4 O at 2.36–2.50 Å
Na ×8 at 0.4223 0.9346 0.9407; neighbours 4 O at 2.22–2.55 Å
Ni ×8 at 0.3259 0.8759 0.4604; neighbours 4 O at 1.85–1.88 Å
O ×8 at 0.3606 0.3794 0.0495; neighbours 1 Ni at 1.85 Å, 6 Na at 2.23–2.83 Å
O ×8 at 0.3043 0.4546 0.3688; neighbours 1 Ni at 1.85 Å, 6 Na at 2.22–2.74 Å
O ×8 at 0.2355 0.7879 0.3733; neighbours 1 Ni at 1.88 Å, 5 Na at 2.27–2.45 Å
O ×8 at 0.2390 0.6254 0.1370; neighbours 1 Ni at 1.87 Å, 5 Na at 2.26–2.50 Å
Volume 134.0 Å³ per formula unit, formation energy −327 kcal/mol

---

LiMg6Zr
Space group P4/mmm (No. 123), 8 atoms in the conventional cell
Cell: a = 6.386 Å, c = 4.325 Å
Li ×1 at 0.5000 0.5000 0.5000; neighbours 12 Mg at 3.14–3.19 Å
Mg ×2 at 0.5000 0.0000 0.5000; neighbours 8 Mg at 3.13 Å, 2 Li at 3.19 Å, 2 Zr at 3.19 Å
Mg ×4 at 0.7528 0.7528 0.0000; neighbours 2 Zr at 3.11 Å, 8 Mg at 3.13–3.23 Å, 2 Li at 3.14 Å
Zr ×1 at 0.0000 0.0000 0.5000; neighbours 12 Mg at 3.11–3.19 Å, 2 Zr at 4.33 Å
Volume 176.4 Å³ per formula unit, formation energy 5 kcal/mol